## Crystal structure (computed, from a machine-learned potential, ±3 kJ/mol per atom)

CaTcO3
Space group Pnma (No. 62), 20 atoms in the conventional cell
Cell: a = 5.547 Å, b = 7.699 Å, c = 5.385 Å
Ca ×4; neighbours 8 O at 2.30–2.70 Å
Tc ×4; neighbours 6 O at 2.00 Å
O ×4; neighbours 2 Tc at 2.00 Å, 2 Ca at 2.30–2.38 Å
O ×8; neighbours 2 Tc at 2.00 Å, 3 Ca at 2.33–2.70 Å
Volume 57.5 Å³ per formula unit, formation energy -1128 kJ/mol

* * *

## Crystal structures

CaTcO3
Space group R-3c (No. 167), 30 atoms in the conventional cell
Cell: a = 5.529 Å, c = 13.145 Å
Ca ×6 at 0.3333 0.6667 0.4167
Tc ×6 at 0.3333 0.6667 0.1667
O ×18 at 0.0000 0.4158 0.7500
Volume 58.0 Å³ per formula unit, formation energy −1114 kJ/mol

---

CaTcO3
Space group Cm (No. 8), 10 atoms in the conventional cell
Cell: a = 5.523 Å, b = 5.521 Å, c = 3.905 Å, β = 90.18 °
Ca ×2 at 0.4910 0.5000 0.0156
Tc ×2 at 0.9988 0.5000 0.4860
O ×4 at 0.7500 0.7506 0.4769
O ×2 at 0.0012 0.5000 0.9845
Volume 59.5 Å³ per formula unit, formation energy −1063 kJ/mol